## Reaction energies between solids at 0 K (calculated, machine-learned potential)

4 NaI + HfSe2 ⟶ 2 Na2Se + HfI4   3.87 ± 0.3 eV
3 BeSe + Y2O3 ⟶ 3 BeO + Y2Se3   -3.71 ± 0.3 eV
2 Ag3N + 3 BeI2 ⟶ 6 AgI + Be3N2   -10.18 ± 0.6 eV
Ga2S3 + Gd2Se3 ⟶ Ga2Se3 + Gd2S3   -0.53 ± 0.3 eV
Sr3N2 + 3 ZnBr2 ⟶ 3 SrBr2 + Zn3N2   -9.39 ± 0.5 eV
4 GaBr3 + 3 HfI4 ⟶ 4 GaI3 + 3 HfBr4   -0.45 ± 0.2 eV
ScCl3 + NdF3 ⟶ ScF3 + NdCl3   -0.42 ± 0.06 eV
4 ScCl3 + 3 ZrF4 ⟶ 4 ScF3 + 3 ZrCl4   -0.16 ± 0.2 eV

* * *

Na2S + CaO -> Na2O + CaS   28 ± 3 kcal/mol
CaI2 + CdBr2 -> CaBr2 + CdI2   -8 ± 1 kcal/mol
3 KF + LaCl3 -> 3 KCl + LaF3   -61 ± 1.7 kcal/mol
2 Li3N + 3 Na2S -> 3 Li2S + 2 Na3N   64 ± 13 kcal/mol

* * *

Ca3N2 + 3 CdI2 ⟶ 3 CaI2 + Cd3N2
Formation energies (kcal/mol): Ca3N2 -97.2; CdI2 -49.1; CaI2 -128.4; Cd3N2 54.6.
ΔE = 3×(-128.4) + 1×(54.6) − 1×(-97.2) − 3×(-49.1) ≈ -86 ± 11 kcal/mol

K2Te + CdBr2 ⟶ 2 KBr + CdTe
Formation energies (kcal/mol): K2Te -82; CdBr2 -73; KBr -92; CdTe -25.
ΔE = 2×(-92) + 1×(-25) − 1×(-82) − 1×(-73) = -54 ± 4 kcal/mol

3 BaSe + 2 LuI3 ⟶ 3 BaI2 + Lu2Se3
Formation energies (kcal/mol): BaSe -110.4; LuI3 -133.3; BaI2 -145.8; Lu2Se3 -244.4.
ΔE = 3×(-145.8) + 1×(-244.4) − 3×(-110.4) − 2×(-133.3) ≈ -84 ± 10 kcal/mol

3 SrTe + 2 GaBr3 ⟶ 3 SrBr2 + Ga2Te3
Formation energies (kcal/mol): SrTe -93.2; GaBr3 -89.2; SrBr2 -169.7; Ga2Te3 -47.1.
ΔE = 3×(-169.7) + 1×(-47.1) − 3×(-93.2) − 2×(-89.2) ≈ -98 ± 10 kcal/mol

2 La2S3 + 3 HfI4 ⟶ 4 LaI3 + 3 HfS2
Formation energies (kcal/mol): La2S3 -287.1; HfI4 -118.6; LaI3 -160.9; HfS2 -123.1.
ΔE = 4×(-160.9) + 3×(-123.1) − 2×(-287.1) − 3×(-118.6) ≈ -83 ± 13 kcal/mol

2 Al2S3 + 3 ZrTe2 ⟶ 2 Al2Te3 + 3 ZrS2
Formation energies (kcal/mol): Al2S3 -153; ZrTe2 -71; Al2Te3 -65; ZrS2 -121.
ΔE = 2×(-65) + 3×(-121) − 2×(-153) − 3×(-71) = 26 ± 13 kcal/mol

NaCl + AgF ⟶ NaF + AgCl
Formation energies (kcal/mol): NaCl -98.7; AgF -48.8; NaF -137.7; AgCl -30.5.
ΔE = 1×(-137.7) + 1×(-30.5) − 1×(-98.7) − 1×(-48.8) ≈ -21 ± 0.7 kcal/mol

2 Ga2Te3 + 3 ZrF4 ⟶ 4 GaF3 + 3 ZrTe2
Formation energies (kcal/mol): Ga2Te3 -47.1; ZrF4 -458.6; GaF3 -271.3; ZrTe2 -71.0.
ΔE = 4×(-271.3) + 3×(-71.0) − 2×(-47.1) − 3×(-458.6) ≈ 172 ± 17 kcal/mol

3 ZnI2 + Lu2Te3 ⟶ 3 ZnTe + 2 LuI3
Formation energies (kcal/mol): ZnI2 -51.9; Lu2Te3 -181.9; ZnTe -28.0; LuI3 -133.3.
ΔE = 3×(-28.0) + 2×(-133.3) − 3×(-51.9) − 1×(-181.9) ≈ -13 ± 10 kcal/mol

2 KF + CaSe ⟶ K2Se + CaF2
Formation energies (kcal/mol): KF -136; CaSe -107; K2Se -89; CaF2 -295.
ΔE = 1×(-89) + 1×(-295) − 2×(-136) − 1×(-107) = -5 ± 4 kcal/mol

* * *

Zn3N2 + Nd2S3 ⟶ 3 ZnS + 2 NdN   −24 ± 30 kJ/mol
Na2Se + MgCl2 ⟶ 2 NaCl + MgSe   −109 ± 17 kJ/mol
3 Ag2Se + 2 YI3 ⟶ 6 AgI + Y2Se3   −46 ± 50 kJ/mol

* * *

3 Rb2Te + 2 ScI3 -> 6 RbI + Sc2Te3   -670 ± 50 kJ/mol
3 Li2Se + 2 AlI3 -> 6 LiI + Al2Se3   -273 ± 50 kJ/mol
ZnI2 + CdCl2 -> ZnCl2 + CdI2   -14 ± 4 kJ/mol
2 Li3N + Sc2Te3 -> 3 Li2Te + 2 ScN   -841 ± 40 kJ/mol
CaCl2 + BaSe -> CaSe + BaCl2   -49 ± 14 kJ/mol
3 BeTe + 2 GaBr3 -> 3 BeBr2 + Ga2Te3   -190 ± 40 kJ/mol

* * *

3 CaF2 + Cd3N2 -> Ca3N2 + 3 CdF2   226 ± 11 kcal/mol
2 LiF + CaO -> Li2O + CaF2   10 ± 2 kcal/mol
Ga2S3 + Sc2Te3 -> Ga2Te3 + Sc2S3   -37 ± 7 kcal/mol
4 NdN + 3 ZrBr4 -> 4 NdBr3 + Zr3N4   -285 ± 18 kcal/mol
3 SrO + Ga2Te3 -> 3 SrTe + Ga2O3   -70 ± 8 kcal/mol
2 BeTe + HfSe2 -> 2 BeSe + HfTe2   -8 ± 5 kcal/mol
BeSe + SrF2 -> BeF2 + SrSe   -14 ± 3 kcal/mol
4 YN + 3 ZrI4 -> 4 YI3 + Zr3N4   -162 ± 18 kcal/mol